Relaxed crystal structure (computed, ±0.05 eV/atom)

Ce2Ir3Ge5
Space group Ibam (No. 72), 40 atoms in the conventional cell
Cell: a = 10.185 Å, b = 11.835 Å, c = 6.039 Å
Ce ×8 at 0.7710 0.8670 0.0000
Ge ×4 at 0.0000 0.0000 0.2500
Ge ×8 at 0.0000 0.2744 0.7500
Ge ×8 at 0.3412 0.1003 0.5000
Ir ×4 at 0.0000 0.5000 0.7500
Ir ×8 at 0.1109 0.1404 0.5000
Volume 182.0 Å³ per formula unit, formation energy -0.841 eV/atom